Crystal structures (calculated, machine-learned potential, ±0.05 eV/atom)

UC2P2N2O8
Space group R-3m (No. 166), 45 atoms in the conventional cell
Cell: a = 5.475 Å, c = 24.521 Å
U ×3 at 0.6667 0.3333 0.3333; neighbours 6 O at 2.07 Å
P ×6 at 0.6667 0.3333 0.5937; neighbours 4 O at 1.45–1.57 Å
C ×6 at 0.0000 0.0000 0.4718; neighbours 1 N at 1.16 Å, 1 C at 1.38 Å
N ×6 at 0.0000 0.0000 0.4247; neighbours 1 C at 1.16 Å
O ×18 at 0.9677 0.4838 0.6208; neighbours 1 P at 1.57 Å, 1 U at 2.07 Å
O ×6 at 0.6667 0.3333 0.5345; neighbours 1 P at 1.45 Å
Volume 212.2 Å³ per formula unit, formation energy -1.701 eV/atom

Pd3In
Space group Pm-3m (No. 221), 4 atoms in the conventional cell
Cell: a = 3.952 Å
In ×1 at 0.0000 0.0000 0.0000; neighbours 12 Pd at 2.79 Å
Pd ×3 at 0.5000 0.5000 0.0000; neighbours 8 Pd at 2.79 Å, 4 In at 2.79 Å
Volume 61.7 Å³ per formula unit, formation energy -0.535 eV/atom

Mn3H4AsO8
Space group Pnma (No. 62), 64 atoms in the conventional cell
Cell: a = 9.467 Å, b = 13.007 Å, c = 5.329 Å
Mn ×8 at 0.0222 0.1301 0.4828; neighbours 6 O at 2.13–2.23 Å
Mn ×4 at 0.0000 0.0000 0.0000; neighbours 6 O at 1.91–2.25 Å
As ×4 at 0.1520 0.7500 0.0244; neighbours 4 O at 1.69 Å
H ×8 at 0.1771 0.1354 0.0479; neighbours 1 O at 0.96 Å
H ×8 at 0.2005 0.5206 0.6959; neighbours 1 O at 0.98 Å
O ×8 at 0.0907 0.6439 0.1697; neighbours 1 As at 1.69 Å, 2 Mn at 2.15–2.25 Å
O ×8 at 0.0989 0.5046 0.6873; neighbours 1 H at 0.98 Å, 3 Mn at 1.91–2.19 Å
O ×4 at 0.1016 0.7500 0.7193; neighbours 1 As at 1.69 Å, 2 Mn at 2.23 Å
O ×8 at 0.1427 0.0822 0.1584; neighbours 1 H at 0.96 Å, 2 Mn at 1.92–2.16 Å
O ×4 at 0.1702 0.2500 0.5559; neighbours 1 As at 1.69 Å, 2 Mn at 2.13 Å
Volume 164.0 Å³ per formula unit, formation energy -1.665 eV/atom

Rb3NbF12
Space group P1 (No. 1), 16 atoms in the conventional cell
Cell: a = 6.984 Å, b = 7.396 Å, c = 7.396 Å, α = 90.01 °, β = 90.01 °, γ = 90.07 °
Rb ×1 at 0.4802 0.9979 0.9994; neighbours 8 F at 2.90–2.93 Å
Rb ×1 at 0.0703 0.4976 0.9996; neighbours 8 F at 2.68–3.21 Å
Rb ×1 at 0.0703 0.9983 0.4993; neighbours 8 F at 2.68–3.24 Å
Nb ×1 at 0.9748 0.9975 0.9993; neighbours 8 F at 1.98–2.03 Å
F ×1 at 0.1376 0.1586 0.1599; neighbours 1 Nb at 2.03 Å, 3 Rb at 2.81–2.92 Å
F ×1 at 0.8211 0.7729 0.9995; neighbours 1 Nb at 1.98 Å, 2 Rb at 2.68–2.91 Å
F ×1 at 0.5190 0.1124 0.4990; neighbours 1 Rb at 3.24 Å
F ×1 at 0.8212 0.9977 0.2239; neighbours 1 Nb at 1.98 Å, 2 Rb at 2.68–2.90 Å
F ×1 at 0.5165 0.9223 0.4972; neighbours 1 Rb at 3.17 Å
F ×1 at 0.1375 0.1584 0.8386; neighbours 1 Nb at 2.03 Å, 3 Rb at 2.81–2.93 Å
F ×1 at 0.8211 0.2220 0.9992; neighbours 1 Nb at 1.98 Å, 2 Rb at 2.68–2.90 Å
F ×1 at 0.5172 0.4948 0.1008; neighbours 1 Rb at 3.21 Å
F ×1 at 0.1375 0.8369 0.8387; neighbours 1 Nb at 2.03 Å, 3 Rb at 2.82–2.92 Å
F ×1 at 0.5169 0.4984 0.9107; neighbours 1 Rb at 3.19 Å
F ×1 at 0.1376 0.8371 0.1602; neighbours 1 Nb at 2.03 Å, 3 Rb at 2.82–2.92 Å
F ×1 at 0.8210 0.9972 0.7748; neighbours 1 Nb at 1.98 Å, 2 Rb at 2.68–2.90 Å
Volume 382.0 Å³ per formula unit, formation energy -2.344 eV/atom

YAs3
Space group P6_3/mmc (No. 194), 8 atoms in the conventional cell
Cell: a = 5.945 Å, c = 5.500 Å
Y ×2 at 0.6667 0.3333 0.2500; neighbours 12 As at 2.98–3.14 Å, 6 Y at 4.40 Å
As ×6 at 0.3715 0.1858 0.7500; neighbours 2 As at 2.63 Å, 4 Y at 2.98–3.14 Å
Volume 84.2 Å³ per formula unit, formation energy -0.562 eV/atom

CsMg6Ga
Space group Amm2 (No. 38), 16 atoms in the conventional cell
Cell: a = 4.843 Å, b = 6.194 Å, c = 17.868 Å
Cs ×2 at 0.5000 0.5000 0.7074; neighbours 2 Ga at 4.02 Å, 8 Mg at 4.03–4.36 Å, 2 Cs at 4.84 Å
Mg ×4 at 0.5000 0.2418 0.9347; neighbours 1 Ga at 2.81 Å, 8 Mg at 3.00–3.20 Å, 1 Cs at 4.36 Å
Mg ×4 at 0.0000 0.7496 0.5463; neighbours 2 Ga at 2.89 Å, 6 Mg at 3.09–3.39 Å, 2 Cs at 4.07 Å
Mg ×2 at 0.0000 0.5000 0.8880; neighbours 8 Mg at 3.02–3.23 Å, 2 Cs at 4.03 Å
Mg ×2 at 0.0000 0.0000 0.8774; neighbours 8 Mg at 3.03–3.39 Å
Ga ×2 at 0.5000 0.0000 0.5637; neighbours 6 Mg at 2.81–2.89 Å, 2 Cs at 4.02 Å
Volume 268.0 Å³ per formula unit, formation energy 0.147 eV/atom